Crystal structure (calculated, from a machine-learned potential, ±0.03 eV/atom)

### Na3AlHfSiP2O12
Space group Cc (No. 9), 80 atoms in the conventional cell
Cell: a = 15.363 Å, b = 8.702 Å, c = 9.107 Å, β = 125.97 °
Na ×4 at 0.2477 0.7752 0.4848; neighbours 6 O at 2.29–2.69 Å
Na ×4 at 0.4951 0.8704 0.7406; neighbours 8 O at 2.32–2.89 Å
Na ×4 at 0.8296 0.0602 0.8809; neighbours 8 O at 2.30–2.95 Å
Hf ×4 at 0.1029 0.2454 0.1493; neighbours 6 O at 1.99–2.14 Å
Al ×4 at 0.3951 0.7793 0.3274; neighbours 5 O at 1.74–2.00 Å
Si ×4 at 0.3610 0.0910 0.4542; neighbours 4 O at 1.61 Å
P ×4 at 0.4878 0.5235 0.7737; neighbours 4 O at 1.51–1.55 Å
P ×4 at 0.1492 0.6093 0.0471; neighbours 4 O at 1.52–1.56 Å
O ×4 at 0.3574 0.9063 0.4351; neighbours 1 Si at 1.61 Å, 1 Al at 1.79 Å, 2 Na at 2.29–2.32 Å
O ×4 at 0.1626 0.4324 0.0798; neighbours 1 P at 1.56 Å, 1 Hf at 2.14 Å, 3 Na at 2.42–2.67 Å
O ×4 at 0.5377 0.4238 0.7020; neighbours 1 P at 1.53 Å, 1 Hf at 1.99 Å, 1 Na at 2.79 Å
O ×4 at 0.4440 0.4170 0.8500; neighbours 1 P at 1.53 Å, 1 Al at 1.83 Å, 1 Na at 2.30 Å
O ×4 at 0.2495 0.6855 0.2095; neighbours 1 P at 1.52 Å, 1 Al at 2.00 Å, 2 Na at 2.50–2.64 Å
O ×4 at 0.2559 0.1749 0.2845; neighbours 1 Si at 1.61 Å, 1 Hf at 2.00 Å, 2 Na at 2.49–2.69 Å
O ×4 at 0.6405 0.1294 0.8705; neighbours 1 P at 1.54 Å, 1 Hf at 2.05 Å, 2 Na at 2.89–2.91 Å
O ×4 at 0.3801 0.1278 0.6445; neighbours 1 Si at 1.61 Å, 1 Al at 1.74 Å, 1 Na at 2.66 Å
O ×4 at 0.0474 0.6649 0.0221; neighbours 1 P at 1.52 Å, 1 Al at 2.00 Å, 1 Na at 2.56 Å
O ×4 at 0.4594 0.1618 0.4574; neighbours 1 Si at 1.62 Å, 1 Hf at 2.01 Å, 2 Na at 2.36–2.95 Å
O ×4 at 0.3981 0.6204 0.6226; neighbours 1 P at 1.51 Å, 3 Na at 2.31–2.50 Å
O ×4 at 0.5789 0.6268 0.9240; neighbours 1 P at 1.55 Å, 1 Hf at 2.13 Å, 2 Na at 2.46–2.53 Å
Volume 246.3 Å³ per formula unit, formation energy −2.952 eV/atom